Crystal structures (computed, ±1.2 kcal/mol per atom)

Dy2NiSn6
Space group Cmmm (No. 65), 18 atoms in the conventional cell
Cell: a = 4.296 Å, b = 22.375 Å, c = 4.370 Å
Dy ×4 at 0.0000 0.6765 0.0000; neighbours 10 Sn at 3.13–3.42 Å, 6 Dy at 3.93–4.37 Å
Ni ×2 at 0.5000 0.5000 0.5000; neighbours 8 Sn at 2.66–2.67 Å
Sn ×4 at 0.0000 0.9311 0.0000; neighbours 2 Ni at 2.67 Å, 5 Sn at 3.06–3.08 Å, 2 Dy at 3.23 Å
Sn ×4 at 0.0000 0.7942 0.5000; neighbours 2 Sn at 2.92 Å, 6 Dy at 3.13–3.42 Å
Sn ×4 at 0.0000 0.5699 0.5000; neighbours 2 Ni at 2.66 Å, 5 Sn at 3.06–3.13 Å, 2 Dy at 3.23 Å
Volume 210.0 Å³ per formula unit, formation energy -119 kcal/mol

CaTi3SiS5O24
Space group P1 (No. 1), 102 atoms in the conventional cell
Cell: a = 8.505 Å, b = 8.518 Å, c = 22.173 Å, α = 90.10 °, β = 90.27 °, γ = 119.94 °
Ca: neighbours 6 O at 2.17–2.36 Å
Ti: neighbours 6 O at 1.73–2.16 Å
Si: neighbours 4 O at 1.53–1.70 Å
S: neighbours 4 O at 1.43–1.52 Å
O: neighbours 0 to 1 S at 1.43–1.52 Å, 0 to 1 Ca at 2.17–2.36 Å, 0 to 1 Ti at 1.73–2.16 Å, 0 to 1 Si at 1.53–1.70 Å
Volume 463.9 Å³ per formula unit, formation energy -1765 kcal/mol

CaMg3Si3O10
Space group P-1 (No. 2), 68 atoms in the conventional cell
Cell: a = 8.791 Å, b = 9.685 Å, c = 10.237 Å, α = 64.35 °, β = 84.02 °, γ = 65.81 °
Ca ×2 at 0.6165 0.6315 0.5728; neighbours 8 O at 2.31–2.98 Å
Ca ×2 at 0.6310 0.6186 0.0509; neighbours 8 O at 2.29–2.99 Å
Mg ×1 at 0.5000 0.0000 0.0000; neighbours 6 O at 2.00–2.12 Å
Mg ×1 at 0.0000 0.5000 0.5000; neighbours 6 O at 2.00–2.15 Å
Mg ×2 at 0.8329 0.8469 0.4594; neighbours 6 O at 1.96–2.15 Å
Mg ×2 at 0.8468 0.8341 0.9500; neighbours 6 O at 1.97–2.17 Å
Mg ×2 at 0.9345 0.9312 0.1585; neighbours 6 O at 2.01–2.22 Å
Mg ×2 at 0.9360 0.9423 0.6548; neighbours 6 O at 2.05–2.12 Å
Mg ×2 at 0.7439 0.7451 0.2524; neighbours 6 O at 1.97–2.13 Å
Si ×2 at 0.6694 0.2296 0.2439; neighbours 4 O at 1.57–1.67 Å
Si ×2 at 0.6592 0.2268 0.7514; neighbours 4 O at 1.60–1.69 Å
Si ×2 at 0.7663 0.3380 0.4491; neighbours 4 O at 1.59–1.70 Å
Si ×2 at 0.7791 0.3344 0.9383; neighbours 4 O at 1.57–1.68 Å
Si ×2 at 0.5615 0.9486 0.6950; neighbours 4 O at 1.61–1.71 Å
Si ×2 at 0.9526 0.5635 0.7986; neighbours 4 O at 1.61–1.71 Å
O ×2 at 0.8366 0.0672 0.2882; neighbours 1 Si at 1.57 Å, 3 Mg at 2.10–2.14 Å
O ×2 at 0.8307 0.0654 0.7853; neighbours 1 Si at 1.60 Å, 3 Mg at 2.07–2.22 Å
O ×2 at 0.7125 0.9582 0.5928; neighbours 1 Si at 1.61 Å, 2 Mg at 2.05 Å
O ×2 at 0.7286 0.9460 0.0744; neighbours 4 Mg at 1.97–2.01 Å
O ×2 at 0.6026 0.8759 0.3762; neighbours 1 Si at 1.62 Å, 2 Mg at 2.13 Å, 1 Ca at 2.31 Å
O ×2 at 0.6172 0.8751 0.8671; neighbours 1 Si at 1.63 Å, 2 Mg at 2.09–2.12 Å, 1 Ca at 2.34 Å
O ×2 at 0.5007 0.2004 0.2984; neighbours 2 Si at 1.62–1.71 Å, 1 Ca at 2.38 Å
O ×2 at 0.5105 0.7786 0.1787; neighbours 1 Si at 1.60 Å, 2 Mg at 2.10 Å, 1 Ca at 2.31 Å
O ×2 at 0.6255 0.3210 0.5712; neighbours 2 Si at 1.66 Å, 2 Ca at 2.49–2.98 Å
O ×2 at 0.6403 0.3409 0.0636; neighbours 2 Si at 1.67 Å, 2 Ca at 2.58–2.60 Å
O ×2 at 0.9301 0.1683 0.4830; neighbours 1 Si at 1.60 Å, 3 Mg at 2.11–2.15 Å
O ×2 at 0.9367 0.1634 0.9915; neighbours 1 Si at 1.57 Å, 3 Mg at 2.07–2.16 Å
O ×2 at 0.9635 0.7149 0.8193; neighbours 1 Si at 1.61 Å, 2 Mg at 2.05–2.06 Å
O ×2 at 0.9439 0.7290 0.3390; neighbours 4 Mg at 1.96–2.01 Å
O ×2 at 0.8770 0.6167 0.6369; neighbours 1 Si at 1.63 Å, 2 Mg at 2.09–2.11 Å, 1 Ca at 2.38 Å
O ×2 at 0.8724 0.6019 0.1353; neighbours 1 Si at 1.63 Å, 2 Mg at 2.12–2.17 Å, 1 Ca at 2.29 Å
O ×2 at 0.8071 0.5019 0.9024; neighbours 2 Si at 1.62–1.71 Å, 1 Ca at 2.36 Å
O ×2 at 0.7759 0.5084 0.4246; neighbours 1 Si at 1.59 Å, 2 Mg at 2.13–2.15 Å, 1 Ca at 2.33 Å
O ×2 at 0.6791 0.3688 0.7940; neighbours 2 Si at 1.63–1.69 Å, 2 Ca at 2.46–2.99 Å
O ×2 at 0.6605 0.3668 0.3035; neighbours 2 Si at 1.66–1.70 Å, 2 Ca at 2.62 Å
Volume 178.5 Å³ per formula unit, formation energy -1270 kcal/mol

DyHoIr2
Space group Fm-3m (No. 225), 16 atoms in the conventional cell
Cell: a = 6.765 Å
Dy ×4 at 0.5000 0.5000 0.5000; neighbours 8 Ir at 2.93 Å, 6 Ho at 3.38 Å, 12 Dy at 4.78 Å
Ho ×4 at 0.5000 0.0000 0.5000; neighbours 8 Ir at 2.93 Å, 6 Dy at 3.38 Å, 12 Ho at 4.78 Å
Ir ×8 at 0.2500 0.7500 0.7500; neighbours 4 Ho at 2.93 Å, 4 Dy at 2.93 Å, 6 Ir at 3.38 Å
Volume 77.4 Å³ per formula unit, formation energy -75 kcal/mol

SrCd3
Space group Fm-3m (No. 225), 16 atoms in the conventional cell
Cell: a = 7.375 Å
Sr ×4 at 0.5000 0.5000 0.0000; neighbours 14 Cd at 3.19–3.69 Å
Cd ×8 at 0.7500 0.7500 0.2500; neighbours 4 Cd at 3.19 Å, 4 Sr at 3.19 Å
Cd ×4 at 0.0000 0.5000 0.0000; neighbours 8 Cd at 3.19 Å, 6 Sr at 3.69 Å
Volume 100.3 Å³ per formula unit, formation energy -19 kcal/mol

Li2VO2F2
Space group P2 (No. 3), 28 atoms in the conventional cell
Cell: a = 5.891 Å, b = 5.809 Å, c = 8.172 Å, β = 90.47 °
Li ×2 at 0.7451 0.2473 0.3652; neighbours 2 F at 1.89–1.91 Å, 2 O at 1.91–1.93 Å
Li ×1 at 0.0000 0.2599 0.0000; neighbours 2 F at 1.96 Å, 4 O at 2.12–2.14 Å
Li ×2 at 0.7517 0.5101 0.7647; neighbours 3 F at 1.93–2.20 Å, 3 O at 2.06–2.11 Å
Li ×1 at 0.0000 0.7274 0.5000; neighbours 6 F at 1.96–2.11 Å
Li ×2 at 0.7479 0.7478 0.1317; neighbours 2 F at 1.88–1.93 Å, 2 O at 1.93–2.05 Å
V ×2 at 0.7630 0.0287 0.7624; neighbours 4 O at 1.67–2.08 Å, 2 F at 2.03–2.13 Å, 1 V at 2.74 Å
V ×1 at 0.5000 0.2259 0.0000; neighbours 4 O at 1.83–1.88 Å, 2 F at 2.07 Å, 2 V at 2.74 Å
V ×1 at 0.5000 0.7394 0.5000; neighbours 2 O at 1.76 Å, 4 F at 1.92–2.03 Å
O ×2 at 0.7380 0.0102 0.9861; neighbours 2 V at 1.84–1.88 Å, 2 Li at 1.93–2.12 Å
O ×2 at 0.5169 0.2484 0.7772; neighbours 2 V at 1.83–1.94 Å, 2 Li at 1.93–2.06 Å
O ×2 at 0.9678 0.2237 0.7406; neighbours 1 V at 1.67 Å, 3 Li at 1.91–2.14 Å
O ×2 at 0.4783 0.7760 0.2865; neighbours 2 V at 1.76–2.08 Å, 2 Li at 2.05–2.09 Å
F ×2 at 0.7468 0.4787 0.0036; neighbours 3 Li at 1.88–1.96 Å, 1 V at 2.07 Å
F ×2 at 0.7408 0.5160 0.4952; neighbours 3 Li at 1.89–2.20 Å, 1 V at 1.92 Å
F ×2 at 0.0271 0.7539 0.2574; neighbours 3 Li at 1.93–2.00 Å, 1 V at 2.03 Å
F ×2 at 0.7465 0.9828 0.5041; neighbours 2 Li at 1.91–2.11 Å, 2 V at 2.03–2.13 Å
Volume 69.9 Å³ per formula unit, formation energy -452 kcal/mol

Na5YW4O16
Space group I4_1/a (No. 88), 104 atoms in the conventional cell, origin choice 2
Cell: a = 11.393 Å, c = 11.236 Å
Na ×16 at 0.2052 0.3692 0.4049; neighbours 6 O at 2.28–2.49 Å
Na ×4 at 0.0000 0.2500 0.1250; neighbours 4 O at 2.41 Å
Y ×4 at 0.0000 0.2500 0.6250; neighbours 8 O at 2.35 Å
W ×16 at 0.4070 0.4332 0.1354; neighbours 4 O at 1.76–1.81 Å
O ×16 at 0.4695 0.6021 0.7751; neighbours 1 W at 1.78 Å, 3 Na at 2.38–2.49 Å
O ×16 at 0.4191 0.5722 0.0579; neighbours 1 W at 1.81 Å, 1 Na at 2.32 Å, 1 Y at 2.35 Å
O ×16 at 0.1146 0.1893 0.4621; neighbours 1 W at 1.79 Å, 1 Y at 2.35 Å, 1 Na at 2.38 Å
O ×16 at 0.2155 0.5665 0.7302; neighbours 1 W at 1.76 Å, 2 Na at 2.28–2.42 Å
Volume 364.6 Å³ per formula unit, formation energy -1491 kcal/mol

VF5
Space group Pnma (No. 62), 24 atoms in the conventional cell
Cell: a = 8.221 Å, b = 9.405 Å, c = 4.659 Å
V ×4 at 0.0967 0.2500 0.8062; neighbours 5 F at 1.70–1.73 Å
F ×8 at 0.0762 0.1250 0.5378; neighbours 1 V at 1.72 Å
F ×4 at 0.0857 0.7500 0.0241; neighbours 1 V at 1.70 Å
F ×8 at 0.2134 0.1244 0.9821; neighbours 1 V at 1.73 Å
Volume 90.1 Å³ per formula unit, formation energy -353 kcal/mol